Crystal structures (calculated, machine-learned potential, ±1.2 kcal/mol per atom)

### Ce3Ni4Si4
Space group Immm (No. 71), 22 atoms in the conventional cell
Cell: a = 4.033 Å, b = 4.071 Å, c = 23.361 Å
Ce ×4 at 0.0000 0.0000 0.8499
Ce ×2 at 0.0000 0.5000 0.0000
Si ×4 at 0.0000 0.0000 0.6990
Si ×4 at 0.5000 0.0000 0.9485
Ni ×4 at 0.0000 0.0000 0.5983
Ni ×4 at 0.5000 0.0000 0.7489
Volume 191.8 Å³ per formula unit, formation energy -211 kcal/mol

### Y6O5F8
Space group P2_1/c (No. 14), 76 atoms in the conventional cell
Cell: a = 5.405 Å, b = 5.505 Å, c = 32.959 Å, β = 90.25 °
Y ×4 at 0.2886 0.2513 0.0001
Y ×4 at 0.2760 0.7079 0.7495
Y ×4 at 0.2880 0.2162 0.3348
Y ×4 at 0.2881 0.2576 0.6642
Y ×4 at 0.2915 0.7310 0.9177
Y ×4 at 0.2980 0.7263 0.5826
O ×4 at 0.4603 0.9879 0.7103
O ×4 at 0.4775 0.4935 0.1252
O ×4 at 0.4682 0.4934 0.3723
O ×4 at 0.4856 0.5208 0.4580
O ×4 at 0.4883 0.5214 0.0418
F ×4 at 0.0194 0.5708 0.9624
F ×4 at 0.0209 0.5730 0.5374
F ×4 at 0.0381 0.4013 0.8857
F ×4 at 0.0546 0.3937 0.6117
F ×4 at 0.0921 0.6414 0.8146
F ×4 at 0.0916 0.6224 0.6860
F ×4 at 0.1131 0.3340 0.7501
F ×4 at 0.4532 0.5126 0.2915
Volume 245.2 Å³ per formula unit, formation energy -1888 kcal/mol

### Li5Mo15S19
Space group P2_1/m (No. 11), 78 atoms in the conventional cell
Cell: a = 9.326 Å, b = 18.789 Å, c = 9.501 Å, β = 119.22 °
Li ×4 at 0.1346 0.5542 0.6606
Li ×2 at 0.7342 0.7500 0.6578
Li ×2 at 0.4425 0.7500 0.2705
Li ×2 at 0.3406 0.7500 0.5566
Mo ×4 at 0.5156 0.5587 0.3395
Mo ×4 at 0.3365 0.5583 0.4841
Mo ×4 at 0.6577 0.5594 0.6671
Mo ×4 at 0.8142 0.6316 0.3026
Mo ×4 at 0.0021 0.6316 0.1707
Mo ×4 at 0.6812 0.6318 0.9897
Mo ×2 at 0.6607 0.7500 0.1412
Mo ×2 at 0.9866 0.7500 0.3211
Mo ×2 at 0.8495 0.7500 0.0003
S ×4 at 0.5070 0.6597 0.4943
S ×4 at 0.1676 0.0316 0.8518
S ×2 at 0.8014 0.7500 0.4361
S ×2 at 0.1487 0.7500 0.1822
S ×2 at 0.5486 0.7500 0.8463
S ×4 at 0.8180 0.5501 0.5245
S ×4 at 0.2216 0.5484 0.1858
S ×4 at 0.4672 0.5521 0.7801
S ×4 at 0.5123 0.6396 0.1241
S ×4 at 0.1186 0.6421 0.4714
S ×4 at 0.8729 0.6400 0.8757
Volume 726.5 Å³ per formula unit, formation energy -801 kcal/mol

### Cs2RbSiF7
Space group Cmmm (No. 65), 44 atoms in the conventional cell
Cell: a = 11.334 Å, b = 11.548 Å, c = 5.967 Å
Cs ×4 at 0.7500 0.2500 0.0000
Cs ×4 at 0.5000 0.3065 0.5000
Rb ×4 at 0.6938 0.0000 0.5000
Si ×2 at 0.5000 0.0000 0.0000
Si ×2 at 0.5000 0.5000 0.0000
F ×4 at 0.5000 0.3543 0.0000
F ×4 at 0.6485 0.0000 0.0000
F ×8 at 0.5000 0.1026 0.7981
F ×8 at 0.8946 0.0000 0.7992
F ×4 at 0.7500 0.2500 0.5000
Volume 195.2 Å³ per formula unit, formation energy -852 kcal/mol

* * *

Crystal structure (±0.03 eV/atom)

### Sr5CaCu4Bi4O8
Space group Cmmm (No. 65), 44 atoms in the conventional cell
Cell: a = 5.701 Å, b = 24.554 Å, c = 5.701 Å
Sr ×4 at 0.5000 0.1271 0.5000
Sr ×4 at 0.0000 0.8730 0.0000
Sr ×2 at 0.0000 0.0000 0.0000
Ca ×2 at 0.5000 0.0000 0.5000
Cu ×4 at 0.5000 0.0664 0.0000
Cu ×4 at 0.0000 0.9336 0.5000
Bi ×4 at 0.5000 0.2251 0.0000
Bi ×4 at 0.0000 0.7750 0.5000
O ×16 at 0.7477 0.0679 0.2524
Volume 399.0 Å³ per formula unit, formation energy -1.657 eV/atom